Polymorphs of Li4Co5O12 (calculated, ±14 kJ/mol)

A) P1, 191.4 Å³ per formula unit, relative energy 5.6 kJ/mol
   Li: 6 O at 1.98–2.21 Å
   Co: 6 O at 1.82–1.91 Å
   O: 2 to 3 Co at 1.82–1.91 Å, 1 to 3 Li at 1.98–2.21 Å

B) P2_1, 192.2 Å³ per formula unit, relative energy 0.0 kJ/mol
   Li: 6 O at 1.96–2.32 Å
   Co: 6 O at 1.81–1.91 Å
   O: 2 to 3 Co at 1.81–1.91 Å, 1 to 3 Li at 1.96–2.32 Å

Polymorphs of Li4Co5TiO12 (±3 kcal/mol)

A) C2/c, 195.2 Å³ per formula unit, energy above the lowest 0.0 kcal/mol; a = 4.844 Å, b = 8.385 Å, c = 19.289 Å, β = 94.7 °
   Li: 6 O at 2.08–2.15 Å
   Ti: 6 O at 1.96 Å, 6 Co at 2.80 Å
   Co: 6 O at 1.88–1.91 Å, 0 to 3 Ti at 2.80 Å
   O: 2 to 3 Co at 1.88–1.91 Å, 2 Li at 2.08–2.15 Å, 0 to 1 Ti at 1.96 Å

B) C2/m, 195.1 Å³ per formula unit, energy above the lowest 0.0 kcal/mol; a = 4.844 Å, b = 8.384 Å, c = 9.745 Å, β = 99.6 °
   Li: 6 O at 2.08–2.14 Å
   Ti: 6 O at 1.96 Å, 6 Co at 2.79 Å
   Co: 6 O at 1.87–1.91 Å, 0 to 3 Ti at 2.79 Å
   O: 2 to 3 Co at 1.87–1.91 Å, 0 to 1 Ti at 1.96 Å, 2 Li at 2.08–2.14 Å

Polymorphs of Li4CoFe3O8 (±2 kcal/mol)

1) C2/m, 139.0 Å³ per formula unit, energy above the lowest 0.0 kcal/mol
   Li: 6 O at 2.04–2.23 Å
   Fe: 6 O at 2.01 Å
   Co: 6 O at 1.94 Å
   O: 0 to 1 Co at 1.94 Å, 2 to 3 Fe at 2.01 Å, 3 Li at 2.04–2.23 Å

2) R-3m, 138.8 Å³ per formula unit, energy above the lowest 1.7 kcal/mol
   Li: 6 O at 2.10–2.16 Å
   Fe: 6 O at 2.00 Å
   Co: 6 O at 1.95 Å
   O: 2 to 3 Fe at 2.00 Å, 3 Li at 2.10–2.16 Å, 0 to 1 Co at 1.95 Å

3) P1, 174.0 Å³ per formula unit, energy above the lowest 18.3 kcal/mol
   Li: 4 O at 1.96–2.00 Å
   Fe: 4 O at 1.86 Å
   Co: 4 O at 1.84–1.87 Å
   O: 0 to 1 Co at 1.84–1.87 Å, 1 to 2 Fe at 1.86 Å, 2 Li at 1.96–2.00 Å

Polymorphs of Li4CoFe5O12 (±14 kJ/mol)

1) P1, 208.0 Å³ per formula unit, energy above the lowest 0.0 kJ/mol
   Li: 6 O at 2.00–2.28 Å
   Fe: 6 O at 1.88–2.13 Å
   Co: 6 O at 1.90–1.95 Å
   O: 0 to 1 Co at 1.90–1.95 Å, 2 to 3 Fe at 1.88–2.13 Å, 2 Li at 2.00–2.28 Å

2) P1, 210.6 Å³ per formula unit, energy above the lowest 9.6 kJ/mol
   Li: 6 O at 2.02–2.31 Å
   Fe: 6 O at 1.86–2.16 Å
   Co: 6 O at 1.90–1.93 Å
   O: 0 to 1 Co at 1.90–1.93 Å, 2 to 3 Fe at 1.86–2.16 Å, 2 Li at 2.02–2.31 Å

Polymorphs of Li4CoMn3O8 (±10 kJ/mol)

a) C2/m, 138.9 Å³ per formula unit, relative energy 0.0 kJ/mol; a = 5.190 Å, b = 2.810 Å, c = 19.181 Å, β = 96.6 °
   Li: 6 O at 2.05–2.25 Å
   Mn: 6 O at 1.92–2.23 Å, 2 Mn at 2.81 Å
   Co: 6 O at 1.93–1.98 Å
   O: 0 to 3 Co at 1.93–1.98 Å, 3 Li at 2.05–2.25 Å, 0 to 3 Mn at 1.92–2.23 Å
b) P-1, 139.8 Å³ per formula unit, relative energy 8.6 kJ/mol; a = 4.948 Å, b = 5.229 Å, c = 5.930 Å, α = 68.9 °, β = 86.2 °, γ = 77.6 °
   Li: 5 to 6 O at 2.05–2.21 Å
   Mn: 6 O at 1.90–2.26 Å
   Co: 6 O at 1.92–1.96 Å
   O: 2 to 3 Mn at 1.90–2.26 Å, 0 to 1 Co at 1.92–1.96 Å, 2 to 3 Li at 2.05–2.21 Å
c) P-1, 140.1 Å³ per formula unit, relative energy 2.1 kJ/mol; a = 2.958 Å, b = 4.997 Å, c = 9.921 Å, α = 100.6 °, β = 94.1 °, γ = 102.0 °
   Li: 5 to 6 O at 2.01–2.21 Å
   Mn: 6 O at 1.91–2.26 Å, 1 to 2 Mn at 2.81 Å
   Co: 6 O at 1.92–1.96 Å
   O: 1 to 3 Mn at 1.91–2.26 Å, 0 to 2 Co at 1.92–1.96 Å, 2 to 3 Li at 2.01–2.21 Å

Polymorphs of Li4CoP2O8 (±7 meV/atom)

1) P-1, 148.2 Å³ per formula unit, relative energy 47 meV/atom
   Li: 4 O at 1.89–2.20 Å
   Co: 6 O at 2.06–2.21 Å
   P: 4 O at 1.53–1.55 Å
   O: 1 P at 1.53–1.55 Å, 1 to 3 Li at 1.89–2.20 Å, 0 to 1 Co at 2.06–2.21 Å
2) P2_1/c, 160.7 Å³ per formula unit, relative energy 0 meV/atom
   Li: 4 O at 1.90–2.03 Å
   Co: 4 O at 1.95 Å
   P: 4 O at 1.53–1.55 Å
   O: 1 P at 1.53–1.55 Å, 1 to 3 Li at 1.90–2.03 Å, 0 to 1 Co at 1.95 Å